## Crystal structures (computed, machine-learned potential, ±0.03 eV per atom)

CaV2O5
Space group Pmmn (No. 59), 16 atoms in the conventional cell, origin choice 2
Cell: a = 3.586 Å, b = 11.308 Å, c = 4.889 Å
Ca ×2 at 0.7500 0.2500 0.1556; neighbours 8 O at 2.31–2.52 Å
V ×4 at 0.2500 0.0961 0.6104; neighbours 5 O at 1.65–1.97 Å
O ×2 at 0.7500 0.7500 0.5468; neighbours 2 V at 1.90 Å, 2 Ca at 2.31 Å
O ×4 at 0.7500 0.0753 0.4649; neighbours 3 V at 1.94–1.97 Å, 1 Ca at 2.49 Å
O ×4 at 0.2500 0.3767 0.9414; neighbours 1 V at 1.65 Å, 2 Ca at 2.52 Å
Volume 99.1 Å³ per formula unit, formation energy -22.76 eV per formula unit

---

Ca3V2O7
Space group P1 (No. 1), 24 atoms in the conventional cell
Cell: a = 5.361 Å, b = 5.363 Å, c = 9.932 Å, α = 89.58 °, β = 74.54 °, γ = 88.94 °
Ca ×1 at 0.7616 0.7155 1.0000; neighbours 12 O at 2.39–3.14 Å
Ca ×1 at 0.2446 0.2217 0.0001; neighbours 12 O at 2.37–3.09 Å
Ca ×1 at 0.9444 0.7804 0.6295; neighbours 9 O at 2.25–3.01 Å
Ca ×1 at 0.0510 0.2789 0.3710; neighbours 9 O at 2.26–3.03 Å
Ca ×1 at 0.5718 0.7774 0.3714; neighbours 9 O at 2.32–3.05 Å
Ca ×1 at 0.4241 0.2803 0.6281; neighbours 9 O at 2.29–3.07 Å
V ×1 at 0.1497 0.7519 0.2017; neighbours 6 O at 1.84–2.04 Å
V ×1 at 0.8496 0.2537 0.7977; neighbours 6 O at 1.82–2.04 Å
V ×1 at 0.6485 0.2505 0.1947; neighbours 6 O at 1.82–1.98 Å
V ×1 at 0.3497 0.7553 0.8055; neighbours 6 O at 1.82–1.98 Å
O ×1 at 0.3956 0.7381 0.6102; neighbours 1 V at 1.89 Å, 5 Ca at 2.32–3.01 Å
O ×1 at 0.6054 0.2414 0.3893; neighbours 1 V at 1.89 Å, 5 Ca at 2.32–3.03 Å
O ×1 at 0.0070 0.2354 0.6022; neighbours 1 V at 1.90 Å, 5 Ca at 2.26–3.07 Å
O ×1 at 0.9929 0.7383 0.3983; neighbours 1 V at 1.91 Å, 5 Ca at 2.25–3.05 Å
O ×1 at 0.5805 0.0338 0.7774; neighbours 2 V at 1.93 Å, 4 Ca at 2.29–3.13 Å
O ×1 at 0.4148 0.5393 0.2164; neighbours 2 V at 1.84–1.95 Å, 4 Ca at 2.34–3.08 Å
O ×1 at 0.6498 0.5252 0.7840; neighbours 2 V at 1.82–1.98 Å, 4 Ca at 2.34–3.09 Å
O ×1 at 0.3551 0.0319 0.2215; neighbours 2 V at 1.92–1.94 Å, 4 Ca at 2.30–3.14 Å
O ×1 at 0.0466 0.9752 0.8313; neighbours 2 V at 1.89–1.95 Å, 4 Ca at 2.40–2.96 Å
O ×1 at 0.9458 0.4666 0.1708; neighbours 2 V at 1.95–1.97 Å, 4 Ca at 2.38–2.93 Å
O ×1 at 0.3175 0.7613 0.9923; neighbours 2 V at 1.82–2.04 Å, 4 Ca at 2.41–2.98 Å
O ×1 at 0.6848 0.2592 0.0076; neighbours 2 V at 1.82–2.04 Å, 4 Ca at 2.39–2.99 Å
O ×1 at 0.8895 0.9600 0.1700; neighbours 2 V at 1.86–1.98 Å, 4 Ca at 2.39–2.95 Å
O ×1 at 0.1196 0.4688 0.8289; neighbours 2 V at 1.96 Å, 4 Ca at 2.37–2.91 Å
Volume 137.6 Å³ per formula unit, formation energy -36.12 eV per formula unit

---

CaV2O4
Space group P3 (No. 143), 42 atoms in the conventional cell
Cell: a = 6.147 Å, c = 15.362 Å
Ca ×1 at 0.6667 0.3333 0.0439; neighbours 4 O at 2.15–2.24 Å
Ca ×1 at 0.0000 0.0000 0.3773; neighbours 4 O at 2.16–2.18 Å
Ca ×1 at 0.3333 0.6667 0.3365; neighbours 6 O at 2.26–2.30 Å
Ca ×1 at 0.3333 0.6667 0.7139; neighbours 4 O at 2.15 Å
Ca ×1 at 0.0000 0.0000 0.9954; neighbours 6 O at 2.24–2.30 Å
Ca ×1 at 0.0000 0.0000 0.6240; neighbours 4 O at 2.17–2.26 Å
V ×3 at 0.1624 0.3250 0.1658; neighbours 6 O at 1.95–2.22 Å
V ×3 at 0.4985 0.9963 0.5036; neighbours 6 O at 1.95–2.27 Å
V ×1 at 0.6667 0.3333 0.6645; neighbours 6 O at 2.00–2.02 Å
V ×1 at 0.6667 0.3333 0.2873; neighbours 4 O at 1.93–1.96 Å
V ×3 at 0.8281 0.6571 0.8301; neighbours 6 O at 1.95–2.16 Å
V ×1 at 0.3333 0.6667 0.9550; neighbours 4 O at 1.93–1.96 Å
O ×3 at 0.8528 0.7052 0.0992; neighbours 2 V at 1.95 Å, 2 Ca at 2.15–2.24 Å
O ×1 at 0.0000 0.0000 0.2353; neighbours 3 V at 2.03 Å, 1 Ca at 2.18 Å
O ×3 at 0.1819 0.3644 0.4398; neighbours 2 V at 1.95 Å, 2 Ca at 2.16–2.26 Å
O ×3 at 0.0074 0.5037 0.2386; neighbours 3 V at 1.96–2.10 Å, 1 Ca at 2.30 Å
O ×1 at 0.3333 0.6667 0.5730; neighbours 3 V at 2.05 Å, 1 Ca at 2.16 Å
O ×1 at 0.3333 0.6667 0.0826; neighbours 4 V at 1.96–2.22 Å
O ×3 at 0.5383 0.0540 0.7533; neighbours 3 V at 1.95–2.05 Å, 1 Ca at 2.15 Å
O ×3 at 0.3860 0.1921 0.5777; neighbours 3 V at 2.00–2.02 Å, 1 Ca at 2.17 Å
O ×1 at 0.6667 0.3333 0.8980; neighbours 3 V at 2.01 Å, 1 Ca at 2.24 Å
O ×1 at 0.6667 0.3333 0.4132; neighbours 4 V at 1.93–2.27 Å
O ×3 at 0.6619 0.8237 0.9027; neighbours 3 V at 1.93–2.16 Å, 1 Ca at 2.30 Å
O ×1 at 0.0000 0.0000 0.7711; neighbours 3 V at 2.04 Å, 1 Ca at 2.26 Å
Volume 83.8 Å³ per formula unit, formation energy -19.05 eV per formula unit

---

CaVO2
Space group I4/m (No. 87), 32 atoms in the conventional cell
Cell: a = 11.166 Å, c = 3.039 Å
Ca ×8 at 0.3316 0.3704 0.5000; neighbours 7 O at 2.28–2.50 Å
V ×8 at 0.0306 0.3629 0.5000; neighbours 4 O at 1.94–2.07 Å, 4 V at 2.69 Å
O ×8 at 0.8439 0.6465 0.0000; neighbours 3 V at 1.99–2.07 Å, 3 Ca at 2.49–2.50 Å
O ×8 at 0.0282 0.1888 0.5000; neighbours 1 V at 1.94 Å, 4 Ca at 2.28–2.34 Å
Volume 47.4 Å³ per formula unit, formation energy -10.55 eV per formula unit

---

CaV4O10
Space group Pmm2 (No. 25), 15 atoms in the conventional cell
Cell: a = 3.593 Å, b = 11.263 Å, c = 4.737 Å
Ca ×1 at 0.0000 0.5000 0.1637; neighbours 8 O at 2.31–2.50 Å
V ×2 at 0.0000 0.8492 0.3877; neighbours 5 O at 1.58–2.00 Å
V ×2 at 0.5000 0.6559 0.6217; neighbours 5 O at 1.65–1.96 Å
O ×1 at 0.5000 0.5000 0.4720; neighbours 2 V at 1.89 Å, 2 Ca at 2.31 Å
O ×1 at 0.0000 0.0000 0.4990; neighbours 2 V at 1.78 Å
O ×2 at 0.5000 0.8221 0.4983; neighbours 3 V at 1.90–1.96 Å
O ×2 at 0.0000 0.6762 0.4818; neighbours 3 V at 1.93–2.00 Å, 1 Ca at 2.49 Å
O ×2 at 0.0000 0.1473 0.0539; neighbours 1 V at 1.58 Å
O ×2 at 0.5000 0.3700 0.9637; neighbours 1 V at 1.65 Å, 2 Ca at 2.50 Å
Volume 191.7 Å³ per formula unit, formation energy -38.92 eV per formula unit

---

CaV2O10
Space group P-1 (No. 2), 26 atoms in the conventional cell
Cell: a = 6.840 Å, b = 7.301 Å, c = 8.485 Å, α = 98.05 °, β = 108.40 °, γ = 112.68 °
Ca ×2 at 0.5894 0.6188 0.8516; neighbours 8 O at 2.29–3.02 Å
V ×2 at 0.0763 0.6815 0.6633; neighbours 5 O at 1.65–1.95 Å
V ×2 at 0.0367 0.1606 0.6576; neighbours 5 O at 1.59–2.01 Å
O ×2 at 0.0182 0.3935 0.5872; neighbours 3 V at 1.92–1.95 Å
O ×2 at 0.0958 0.9322 0.6037; neighbours 3 V at 1.89–2.01 Å
O ×2 at 0.5353 0.2146 0.6487; neighbours 2 O at 1.26–1.28 Å, 1 Ca at 3.02 Å
O ×2 at 0.8219 0.0597 0.7078; neighbours 1 V at 1.59 Å
O ×2 at 0.8930 0.6501 0.7582; neighbours 1 V at 1.66 Å, 1 Ca at 2.39 Å
O ×2 at 0.3437 0.7658 0.8069; neighbours 1 V at 1.65 Å, 1 Ca at 2.29 Å
O ×2 at 0.2817 0.3198 0.8476; neighbours 1 V at 1.74 Å, 2 Ca at 2.33–2.36 Å
O ×2 at 0.9051 0.9848 0.9978; neighbours 1 O at 1.22 Å, 1 Ca at 2.50 Å
O ×2 at 0.6312 0.2804 0.8123; neighbours 1 O at 1.26 Å, 1 Ca at 2.58 Å
O ×2 at 0.5384 0.6692 0.4253; neighbours 1 O at 1.28 Å, 1 Ca at 2.57 Å
Volume 177.0 Å³ per formula unit, formation energy -21.91 eV per formula unit

---

Ca2YVO6
Space group Fm-3m (No. 225), 40 atoms in the conventional cell
Cell: a = 8.006 Å
Ca ×8 at 0.7500 0.7500 0.2500; neighbours 12 O at 2.83 Å
Y ×4 at 0.5000 0.0000 0.5000; neighbours 6 O at 2.15 Å
V ×4 at 0.0000 0.0000 0.5000; neighbours 6 O at 1.85 Å
O ×24 at 0.2688 0.0000 0.0000; neighbours 1 V at 1.85 Å, 1 Y at 2.15 Å, 4 Ca at 2.83 Å
Volume 128.3 Å³ per formula unit, formation energy -30.16 eV per formula unit

---

CaZrV2O8
Space group I-4m2 (No. 119), 24 atoms in the conventional cell
Cell: a = 6.992 Å, c = 6.127 Å
Ca ×2 at 0.0000 0.0000 0.5000; neighbours 8 O at 2.28–2.47 Å
Zr ×2 at 0.0000 0.5000 0.2500; neighbours 8 O at 2.18–2.27 Å
V ×2 at 0.5000 0.0000 0.2500; neighbours 4 O at 1.71 Å
V ×2 at 0.0000 0.0000 0.0000; neighbours 4 O at 1.71 Å
O ×8 at 0.6782 0.0000 0.4402; neighbours 1 V at 1.71 Å, 1 Zr at 2.27 Å, 1 Ca at 2.28 Å
O ×8 at 0.5000 0.3031 0.6658; neighbours 1 V at 1.71 Å, 1 Zr at 2.18 Å, 1 Ca at 2.47 Å
Volume 149.8 Å³ per formula unit, formation energy -35.72 eV per formula unit